Crystal structure (calculated, ±0.05 eV/atom)

ScIn3
Space group Pm-3m (No. 221), 4 atoms in the conventional cell
Cell: a = 4.451 Å
Sc ×1; neighbours 12 In at 3.15 Å
In ×3; neighbours 8 In at 3.15 Å, 4 Sc at 3.15 Å
Volume 88.2 Å³ per formula unit, formation energy −0.370 eV/atom